# Crystal structures (calculated, machine-learned potential, ±0.03 eV/atom)

### Fe5O7F3
Space group C2 (No. 5), 60 atoms in the conventional cell
Cell: a = 6.543 Å, b = 6.399 Å, c = 14.750 Å, β = 90.33 °
Fe ×4 at 0.9733 0.0117 0.7075
Fe ×4 at 0.9751 0.0028 0.9022
Fe ×2 at 0.5000 0.5151 0.5000
Fe ×4 at 0.5130 0.0059 0.8011
Fe ×2 at 0.5000 0.0025 0.0000
Fe ×4 at 0.4902 0.9784 0.4053
O ×4 at 0.4883 0.6981 0.8105
O ×2 at 0.5000 0.6908 0.0000
O ×4 at 0.5047 0.6871 0.3956
O ×4 at 0.3137 0.0039 0.0952
O ×4 at 0.3161 0.9990 0.2993
O ×4 at 0.2990 0.9929 0.5021
O ×4 at 0.4888 0.3117 0.8091
O ×2 at 0.5000 0.3150 0.0000
F ×4 at 0.2919 0.9980 0.7039
F ×4 at 0.2959 0.0042 0.9010
F ×4 at 0.4937 0.2946 0.6040
Volume 154.4 Å³ per formula unit, formation energy -1.733 eV/atom

### Fe3O2F4
Space group P1 (No. 1), 18 atoms in the conventional cell
Cell: a = 5.582 Å, b = 5.590 Å, c = 7.201 Å, α = 72.57 °, β = 72.76 °, γ = 73.67 °
Fe ×1 at 0.2969 0.3232 0.1623
Fe ×1 at 0.6897 0.6369 0.3302
Fe ×1 at 0.3499 0.3551 0.6869
Fe ×1 at 0.6686 0.6724 0.8345
Fe ×1 at 0.0040 0.0145 0.4953
Fe ×1 at 0.9850 0.9973 0.9986
O ×1 at 0.7718 0.7741 0.0366
O ×1 at 0.2212 0.2242 0.9632
O ×1 at 0.5706 0.5725 0.6257
O ×1 at 0.9740 0.3676 0.3300
F ×1 at 0.3837 0.9633 0.3279
F ×1 at 0.0441 0.6367 0.6560
F ×1 at 0.1058 0.1041 0.7027
F ×1 at 0.4294 0.4261 0.3670
F ×1 at 0.9048 0.8981 0.2989
F ×1 at 0.6288 0.0473 0.6583
F ×1 at 0.2894 0.6925 0.0110
F ×1 at 0.6819 0.2942 0.0149
Volume 100.1 Å³ per formula unit, formation energy -2.175 eV/atom

### FeOF
Space group Pm (No. 6), 24 atoms in the conventional cell
Cell: a = 9.206 Å, b = 3.029 Å, c = 9.207 Å, β = 90.01 °
Fe ×1 at 0.9800 0.5000 0.0067
Fe ×1 at 0.5113 0.5000 0.9855
Fe ×1 at 0.7571 0.0000 0.7676
Fe ×1 at 0.2718 0.0000 0.7629
Fe ×1 at 0.4812 0.5000 0.5069
Fe ×1 at 0.0115 0.5000 0.4846
Fe ×1 at 0.7359 0.0000 0.2270
Fe ×1 at 0.2593 0.0000 0.2655
O ×1 at 0.5991 0.0000 0.8952
O ×1 at 0.8558 0.5000 0.8427
O ×1 at 0.3449 0.5000 0.8565
O ×1 at 0.4004 0.0000 0.6011
O ×1 at 0.0965 0.0000 0.3977
O ×1 at 0.3530 0.5000 0.3455
O ×1 at 0.6413 0.5000 0.1523
O ×1 at 0.9026 0.0000 0.1045
F ×1 at 0.0986 0.0000 0.9038
F ×1 at 0.6590 0.5000 0.6430
F ×1 at 0.1439 0.5000 0.6560
F ×1 at 0.9010 0.0000 0.5920
F ×1 at 0.6031 0.0000 0.4070
F ×1 at 0.8404 0.5000 0.3535
F ×1 at 0.1558 0.5000 0.1462
F ×1 at 0.3965 0.0000 0.0964
Volume 32.1 Å³ per formula unit, formation energy -2.100 eV/atom

### Fe3O2F4
Space group P-1 (No. 2), 18 atoms in the conventional cell
Cell: a = 4.608 Å, b = 5.566 Å, c = 7.790 Å, α = 86.53 °, β = 89.54 °, γ = 89.82 °
Fe ×2 at 0.5469 0.3302 0.1859
Fe ×1 at 0.5000 0.0000 0.5000
Fe ×2 at 0.0019 0.8470 0.1447
Fe ×1 at 0.0000 0.5000 0.5000
O ×2 at 0.7920 0.1304 0.0673
O ×2 at 0.6908 0.2903 0.4088
F ×2 at 0.7951 0.8032 0.3777
F ×2 at 0.7972 0.4578 0.7513
F ×2 at 0.7140 0.9572 0.7275
F ×2 at 0.6963 0.6286 0.0606
Volume 99.7 Å³ per formula unit, formation energy -2.176 eV/atom

### FeOF
Space group Pm (No. 6), 36 atoms in the conventional cell
Cell: a = 9.256 Å, b = 3.026 Å, c = 13.831 Å, β = 90.14 °
Fe ×1 at 0.9979 0.0000 0.0128
Fe ×1 at 0.5005 0.0000 0.0035
Fe ×1 at 0.2199 0.5000 0.1700
Fe ×1 at 0.7441 0.5000 0.1517
Fe ×1 at 0.0033 0.0000 0.3407
Fe ×1 at 0.4944 0.0000 0.3439
Fe ×1 at 0.7466 0.5000 0.4814
Fe ×1 at 0.2471 0.5000 0.4854
Fe ×1 at 0.9948 0.0000 0.6745
Fe ×1 at 0.4967 0.0000 0.6783
Fe ×1 at 0.2775 0.5000 0.8407
Fe ×1 at 0.7508 0.5000 0.8177
O ×1 at 0.9007 0.5000 0.0636
O ×1 at 0.1569 0.0000 0.0968
O ×1 at 0.6456 0.0000 0.0970
O ×1 at 0.0929 0.5000 0.2700
O ×1 at 0.3985 0.5000 0.3947
O ×1 at 0.8996 0.5000 0.3983
O ×1 at 0.1481 0.0000 0.4421
O ×1 at 0.6473 0.0000 0.4340
O ×1 at 0.4013 0.5000 0.7323
O ×1 at 0.9115 0.5000 0.7331
O ×1 at 0.6551 0.0000 0.7671
O ×1 at 0.3556 0.0000 0.9059
F ×1 at 0.4035 0.5000 0.0690
F ×1 at 0.3528 0.0000 0.2279
F ×1 at 0.8377 0.0000 0.2301
F ×1 at 0.5965 0.5000 0.2638
F ×1 at 0.3546 0.0000 0.5661
F ×1 at 0.8516 0.0000 0.5679
F ×1 at 0.1080 0.5000 0.6075
F ×1 at 0.6019 0.5000 0.6011
F ×1 at 0.1577 0.0000 0.7706
F ×1 at 0.8496 0.0000 0.8984
F ×1 at 0.0962 0.5000 0.9280
F ×1 at 0.6033 0.5000 0.9341
Volume 32.3 Å³ per formula unit, formation energy -2.086 eV/atom

### Fe10O11F9
Space group P1 (No. 1), 30 atoms in the conventional cell
Cell: a = 4.611 Å, b = 4.624 Å, c = 14.999 Å, α = 89.85 °, β = 89.86 °, γ = 87.93 °
Fe ×1 at 0.9783 0.0238 0.0004
Fe ×1 at 0.0168 0.9980 0.8036
Fe ×1 at 0.9988 0.9800 0.5965
Fe ×1 at 0.9556 0.9996 0.3996
Fe ×1 at 0.9560 0.9984 0.1998
Fe ×1 at 0.4818 0.4531 0.8919
Fe ×1 at 0.5378 0.5076 0.5086
Fe ×1 at 0.5039 0.4925 0.7003
Fe ×1 at 0.5368 0.5021 0.3020
Fe ×1 at 0.5456 0.5126 0.0974
O ×1 at 0.8106 0.8074 0.5014
O ×1 at 0.7994 0.8109 0.3000
O ×1 at 0.8065 0.8166 0.0978
O ×1 at 0.6875 0.3124 0.9966
O ×1 at 0.6964 0.2913 0.7920
O ×1 at 0.7052 0.2996 0.6085
O ×1 at 0.6912 0.3149 0.4033
O ×1 at 0.6929 0.3172 0.1996
O ×1 at 0.3059 0.6799 0.7932
O ×1 at 0.3128 0.6869 0.6072
O ×1 at 0.1875 0.1786 0.9003
F ×1 at 0.7922 0.7939 0.8991
F ×1 at 0.8141 0.8004 0.7018
F ×1 at 0.2915 0.6997 0.9992
F ×1 at 0.2998 0.7115 0.4007
F ×1 at 0.3005 0.7131 0.1996
F ×1 at 0.2029 0.1996 0.5001
F ×1 at 0.1976 0.1796 0.6984
F ×1 at 0.1987 0.2108 0.1008
F ×1 at 0.1952 0.2077 0.3002
Volume 319.5 Å³ per formula unit, formation energy -2.002 eV/atom